Crystal structures (computed, ±4 kJ/mol per atom)

SrErO3
Space group Pm-3m (No. 221), 5 atoms in the conventional cell
Cell: a = 4.214 Å
Sr ×1 at 0.5000 0.5000 0.5000; neighbours 12 O at 2.98 Å
Er ×1 at 0.0000 0.0000 0.0000; neighbours 6 O at 2.11 Å
O ×3 at 0.0000 0.0000 0.5000; neighbours 2 Er at 2.11 Å, 4 Sr at 2.98 Å
Volume 74.8 Å³ per formula unit, formation energy -1430 kJ/mol
Same arrangement of atoms: EuFeO3, CoNdO3, CsMgF3, AcMnO3

---

SrEr2O4
Space group C2/m (No. 12), 14 atoms in the conventional cell
Cell: a = 12.746 Å, b = 3.415 Å, c = 5.741 Å, β = 115.48 °
Sr ×2 at 0.5000 0.0000 0.5000; neighbours 6 O at 2.48–2.58 Å
Er ×4 at 0.7174 0.5000 0.2137; neighbours 6 O at 2.18–2.41 Å
O ×4 at 0.6548 0.5000 0.5165; neighbours 3 Er at 2.20–2.41 Å, 2 Sr at 2.58 Å
O ×4 at 0.8534 0.5000 0.0433; neighbours 3 Er at 2.18–2.33 Å, 1 Sr at 2.48 Å
Volume 112.8 Å³ per formula unit, formation energy -2440 kJ/mol

---

SrEr2O4
Space group Amm2 (No. 38), 14 atoms in the conventional cell
Cell: a = 3.360 Å, b = 5.727 Å, c = 11.162 Å
Sr ×2 at 0.0000 0.0000 0.7680; neighbours 6 O at 2.41–2.58 Å
Er ×2 at 0.5000 0.5000 0.5507; neighbours 6 O at 2.25–2.31 Å
Er ×2 at 0.0000 0.0000 0.4466; neighbours 6 O at 2.22–2.30 Å
O ×4 at 0.0000 0.2551 0.5963; neighbours 3 Er at 2.22–2.25 Å, 1 Sr at 2.41 Å
O ×4 at 0.5000 0.7492 0.3883; neighbours 3 Er at 2.30 Å, 2 Sr at 2.58 Å
Volume 107.4 Å³ per formula unit, formation energy -2437 kJ/mol

---

Sr2ErUO6
Space group Fm-3m (No. 225), 40 atoms in the conventional cell
Cell: a = 8.598 Å
Sr ×8 at 0.2500 0.2500 0.2500; neighbours 12 O at 3.04 Å
Er ×4 at 0.0000 0.0000 0.5000; neighbours 6 O at 2.18 Å
U ×4 at 0.5000 0.0000 0.5000; neighbours 6 O at 2.12 Å
O ×24 at 0.2464 0.0000 0.0000; neighbours 1 U at 2.12 Å, 1 Er at 2.18 Å, 4 Sr at 3.04 Å
Volume 158.9 Å³ per formula unit, formation energy -3369 kJ/mol
Same arrangement of atoms: Cs2CuInF6, Rb2NaNdI6, Rb2CuVF6, Sr2InNbO6

---

Er3TaO7
Space group C222_1 (No. 20), 44 atoms in the conventional cell
Cell: a = 7.428 Å, b = 10.398 Å, c = 7.378 Å
Er ×8 at 0.2325 0.2322 0.7422; neighbours 7 O at 2.19–2.42 Å
Er ×4 at 0.5310 0.0000 0.5000; neighbours 8 O at 2.29–2.93 Å
Ta ×4 at 0.0022 0.0000 0.5000; neighbours 6 O at 1.92–2.02 Å
O ×4 at 0.5000 0.4305 0.2500; neighbours 2 Ta at 1.98 Å, 2 Er at 2.42 Å
O ×8 at 0.1831 0.1287 0.4577; neighbours 1 Ta at 1.92 Å, 3 Er at 2.24–2.93 Å
O ×8 at 0.2061 0.1233 0.0250; neighbours 1 Ta at 2.02 Å, 3 Er at 2.24–2.38 Å
O ×4 at 0.5000 0.1387 0.2500; neighbours 4 Er at 2.19–2.35 Å
O ×4 at 0.5000 0.1292 0.7500; neighbours 4 Er at 2.26–2.29 Å
Volume 142.5 Å³ per formula unit, formation energy -3982 kJ/mol

---

ErTa3O9
Space group P2_1 (No. 4), 26 atoms in the conventional cell
Cell: a = 5.208 Å, b = 7.431 Å, c = 8.178 Å, β = 92.52 °
Er ×2 at 0.5336 0.2517 0.4345; neighbours 8 O at 2.29–2.48 Å
Ta ×2 at 0.4936 0.9838 0.0021; neighbours 6 O at 1.84–2.06 Å
Ta ×2 at 0.9707 0.0108 0.6983; neighbours 6 O at 1.83–2.19 Å
Ta ×2 at 0.9722 0.4952 0.6970; neighbours 6 O at 1.83–2.18 Å
O ×2 at 0.6072 0.2478 0.9770; neighbours 2 Ta at 1.84–2.06 Å
O ×2 at 0.6450 0.9339 0.7836; neighbours 2 Ta at 1.95–2.02 Å, 1 Er at 2.39 Å
O ×2 at 0.6440 0.5661 0.7833; neighbours 2 Ta at 1.95–2.02 Å, 1 Er at 2.41 Å
O ×2 at 0.7565 0.9586 0.4672; neighbours 2 Ta at 2.01–2.19 Å, 2 Er at 2.32–2.48 Å
O ×2 at 0.7573 0.5450 0.4667; neighbours 2 Ta at 2.01–2.18 Å, 2 Er at 2.33–2.48 Å
O ×2 at 0.8318 0.2520 0.6531; neighbours 2 Ta at 1.96–1.98 Å, 1 Er at 2.32 Å
O ×2 at 0.8291 0.9427 0.1183; neighbours 2 Ta at 1.83–1.98 Å
O ×2 at 0.8267 0.5604 0.1183; neighbours 2 Ta at 1.83–1.98 Å
O ×2 at 0.9208 0.2520 0.3124; neighbours 2 Ta at 1.99–2.01 Å, 1 Er at 2.29 Å
Volume 158.1 Å³ per formula unit, formation energy -4148 kJ/mol

---

ErTaO4
Space group C2/c (No. 15), 24 atoms in the conventional cell
Cell: a = 6.923 Å, b = 10.860 Å, c = 5.029 Å, β = 130.56 °
Er ×4 at 0.5000 0.8684 0.7500; neighbours 8 O at 2.27–2.43 Å
Ta ×4 at 0.0000 0.8988 0.7500; neighbours 6 O at 1.86–2.30 Å
O ×8 at 0.7567 0.9691 0.2829; neighbours 2 Ta at 1.95–2.30 Å, 2 Er at 2.31–2.43 Å
O ×8 at 0.1577 0.7892 0.6595; neighbours 1 Ta at 1.86 Å, 2 Er at 2.27–2.33 Å
Volume 71.8 Å³ per formula unit, formation energy -2074 kJ/mol

---

Er3TaO7
Space group P-1 (No. 2), 22 atoms in the conventional cell
Cell: a = 6.284 Å, b = 6.382 Å, c = 7.479 Å, α = 73.14 °, β = 89.77 °, γ = 82.18 °
Er ×2 at 0.2634 0.4627 0.8839; neighbours 7 O at 2.27–2.42 Å
Er ×2 at 0.2630 0.4602 0.3900; neighbours 8 O at 2.18–3.06 Å
Er ×2 at 0.4554 0.9930 0.2504; neighbours 7 O at 2.16–2.39 Å
Ta ×1 at 0.0000 0.0000 0.0000; neighbours 6 O at 1.96–1.99 Å
Ta ×1 at 0.0000 0.0000 0.5000; neighbours 6 O at 1.95–2.04 Å
O ×2 at 0.2916 0.0688 0.5179; neighbours 1 Ta at 1.96 Å, 3 Er at 2.27–2.39 Å
O ×2 at 0.0789 0.6744 0.0532; neighbours 1 Ta at 1.99 Å, 3 Er at 2.31–2.67 Å
O ×2 at 0.2926 0.0711 0.9486; neighbours 1 Ta at 1.96 Å, 3 Er at 2.25–2.39 Å
O ×2 at 0.0746 0.6655 0.6066; neighbours 1 Ta at 2.04 Å, 3 Er at 2.33–2.56 Å
O ×2 at 0.0911 0.9544 0.2622; neighbours 2 Ta at 1.95–1.97 Å, 2 Er at 2.33–3.06 Å
O ×2 at 0.4436 0.3481 0.1650; neighbours 4 Er at 2.16–2.31 Å
O ×2 at 0.4597 0.3617 0.6589; neighbours 4 Er at 2.16–2.27 Å
Volume 142.1 Å³ per formula unit, formation energy -3983 kJ/mol